Relaxed crystal structures (computed, from a machine-learned potential, ±0.7 kcal/mol per atom)

### Mg3Ni2O7
Space group Cmc2_1 (No. 36), 48 atoms in the conventional cell
Cell: a = 17.308 Å, b = 4.896 Å, c = 5.142 Å
Mg ×4; neighbours 6 O at 2.03–2.26 Å
Mg ×8; neighbours 6 O at 1.97–2.29 Å
Ni ×8; neighbours 6 O at 1.85–1.92 Å
O ×8; neighbours 1 Ni at 1.85 Å, 3 Mg at 1.97–2.01 Å
O ×8; neighbours 2 Ni at 1.87–1.91 Å, 2 Mg at 2.03–2.11 Å
O ×8; neighbours 2 Ni at 1.89 Å, 3 Mg at 2.05–2.29 Å
O ×4; neighbours 2 Ni at 1.92 Å, 2 Mg at 2.03 Å
Volume 108.9 Å³ per formula unit, formation energy -523 kcal/mol

### MgNi4O8
Space group R-3m (No. 166), 39 atoms in the conventional cell
Cell: a = 5.653 Å, c = 14.517 Å
Mg ×3; neighbours 6 O at 2.07 Å
Ni ×9; neighbours 6 O at 1.87–1.89 Å
Ni ×3; neighbours 6 O at 2.02 Å
O ×18; neighbours 3 Ni at 1.87–2.02 Å, 1 Mg at 2.07 Å
O ×6; neighbours 3 Ni at 1.89 Å
Volume 133.9 Å³ per formula unit, formation energy -380 kcal/mol
Same arrangement of atoms: ZnMn4O8, ZnNi4O8, MgMn4S8, MgCr4O8